# Relaxed crystal structures (calculated, ±0.03 eV per atom)

CuN3O3
Space group P1 (No. 1), 28 atoms in the conventional cell
Cell: a = 4.828 Å, b = 7.974 Å, c = 10.698 Å, α = 86.02 °, β = 80.43 °, γ = 85.24 °
Cu ×1 at 0.5589 0.1189 0.8579; neighbours 1 N at 1.88 Å, 3 O at 2.01–2.47 Å
Cu ×1 at 0.1905 0.6434 0.6823; neighbours 1 N at 1.89 Å, 3 O at 1.98–2.28 Å
Cu ×1 at 0.8985 0.9415 0.1040; neighbours 1 N at 1.91 Å, 3 O at 2.01–2.37 Å
Cu ×1 at 0.4107 0.5146 0.4059; neighbours 1 N at 1.90 Å, 2 O at 1.99–2.03 Å
N ×1 at 0.8858 0.3645 0.9585; neighbours 1 N at 1.10 Å
N ×1 at 0.7089 0.7529 0.0712; neighbours 1 N at 1.10 Å, 1 Cu at 1.91 Å
N ×1 at 0.6889 0.1711 0.4542; neighbours 1 N at 1.10 Å
N ×1 at 0.2151 0.9501 0.5051; neighbours 1 N at 1.10 Å
N ×1 at 0.2059 0.2913 0.6974; neighbours 3 O at 1.22–1.27 Å
N ×1 at 0.9084 0.6905 0.3413; neighbours 3 O at 1.23–1.26 Å
N ×1 at 0.3314 0.1172 0.1578; neighbours 3 O at 1.22–1.30 Å
N ×1 at 0.6301 0.7749 0.7955; neighbours 3 O at 1.24–1.26 Å
N ×1 at 0.2183 0.8326 0.5653; neighbours 1 N at 1.10 Å, 1 Cu at 1.89 Å
N ×1 at 0.5863 0.2964 0.4356; neighbours 1 N at 1.10 Å, 1 Cu at 1.90 Å
N ×1 at 0.5641 0.6538 0.0696; neighbours 1 N at 1.10 Å
N ×1 at 0.7533 0.2780 0.9237; neighbours 1 N at 1.10 Å, 1 Cu at 1.88 Å
O ×1 at 0.3341 0.4116 0.7274; neighbours 1 N at 1.27 Å, 1 Cu at 1.98 Å
O ×1 at 0.0009 0.5670 0.4067; neighbours 1 N at 1.26 Å, 1 Cu at 1.99 Å
O ×1 at 0.2805 0.0343 0.0650; neighbours 1 N at 1.30 Å, 2 Cu at 2.01–2.47 Å
O ×1 at 0.7721 0.8959 0.8098; neighbours 1 N at 1.26 Å, 1 Cu at 2.03 Å
O ×1 at 0.7560 0.6422 0.7523; neighbours 1 N at 1.25 Å, 1 Cu at 2.11 Å
O ×1 at 0.1390 0.1881 0.2275; neighbours 1 N at 1.22 Å
O ×1 at 0.5831 0.1229 0.1717; neighbours 1 N at 1.25 Å, 1 Cu at 2.09 Å
O ×1 at 0.6463 0.7112 0.3419; neighbours 1 N at 1.26 Å, 1 Cu at 2.03 Å
O ×1 at 0.3695 0.7864 0.8240; neighbours 1 N at 1.24 Å, 1 Cu at 2.28 Å
O ×1 at 0.2648 0.1448 0.7439; neighbours 1 N at 1.27 Å, 1 Cu at 2.01 Å
O ×1 at 0.0313 0.3151 0.6263; neighbours 1 N at 1.22 Å
O ×1 at 0.0674 0.7890 0.2781; neighbours 1 N at 1.23 Å, 1 Cu at 2.37 Å
Volume 101.0 Å³ per formula unit, formation energy -1.38 eV per formula unit

Ca2CoWO6
Space group R3 (No. 146), 30 atoms in the conventional cell
Cell: a = 5.503 Å, c = 13.318 Å
Ca ×3 at 0.3333 0.6667 0.9291; neighbours 9 O at 2.31–2.90 Å
Ca ×3 at 0.3333 0.6667 0.4308; neighbours 9 O at 2.33–2.98 Å
Co ×3 at 0.3333 0.6667 0.1708; neighbours 6 O at 2.05–2.09 Å
W ×3 at 0.6667 0.3333 0.3360; neighbours 6 O at 1.90–1.93 Å
O ×9 at 0.6791 0.7601 0.0802; neighbours 1 W at 1.90 Å, 1 Co at 2.09 Å, 3 Ca at 2.33–2.90 Å
O ×9 at 0.9782 0.5714 0.2502; neighbours 1 W at 1.93 Å, 1 Co at 2.05 Å, 3 Ca at 2.31–2.98 Å
Volume 116.4 Å³ per formula unit, formation energy -26.17 eV per formula unit

Na4HfTiSi3O12
Space group P3 (No. 143), 126 atoms in the conventional cell
Cell: a = 9.019 Å, c = 21.641 Å
Na ×3 at 0.6299 0.0002 0.2527; neighbours 6 O at 2.42–2.54 Å
Na ×3 at 0.6326 0.6284 0.7437; neighbours 7 O at 2.43–3.03 Å
Na ×3 at 0.2942 0.3325 0.5813; neighbours 7 O at 2.45–3.02 Å
Na ×3 at 0.2979 0.9689 0.0864; neighbours 8 O at 2.46–3.04 Å
Na ×3 at 0.9667 0.6668 0.9153; neighbours 7 O at 2.47–3.05 Å
Na ×3 at 0.9633 0.2962 0.4205; neighbours 8 O at 2.46–3.05 Å
Na ×1 at 0.0000 0.0000 0.5007; neighbours 6 O at 2.38 Å
Na ×1 at 0.0000 0.0000 0.0021; neighbours 6 O at 2.42–2.46 Å
Na ×1 at 0.6667 0.3333 0.8295; neighbours 6 O at 2.43–2.44 Å
Na ×1 at 0.6667 0.3333 0.3388; neighbours 6 O at 2.38–2.43 Å
Na ×1 at 0.3333 0.6667 0.1675; neighbours 6 O at 2.39–2.42 Å
Na ×1 at 0.3333 0.6667 0.6614; neighbours 6 O at 2.37–2.40 Å
Hf ×1 at 0.0000 0.0000 0.8512; neighbours 6 O at 2.02–2.10 Å
Hf ×1 at 0.6667 0.3333 0.1918; neighbours 6 O at 2.01–2.12 Å
Hf ×1 at 0.6667 0.3333 0.9805; neighbours 6 O at 2.02–2.10 Å
Hf ×1 at 0.3333 0.6667 0.0211; neighbours 6 O at 2.01–2.10 Å
Hf ×1 at 0.3333 0.6667 0.3138; neighbours 6 O at 2.01–2.12 Å
Hf ×1 at 0.3333 0.6667 0.8079; neighbours 6 O at 2.01–2.12 Å
Ti ×1 at 0.0000 0.0000 0.3575; neighbours 6 O at 1.88–2.04 Å
Ti ×1 at 0.0000 0.0000 0.6436; neighbours 6 O at 1.88–2.05 Å
Ti ×1 at 0.0000 0.0000 0.1487; neighbours 6 O at 1.89–2.01 Å
Ti ×1 at 0.6667 0.3333 0.6834; neighbours 6 O at 1.89–2.02 Å
Ti ×1 at 0.6667 0.3333 0.4810; neighbours 6 O at 1.89–2.02 Å
Ti ×1 at 0.3333 0.6667 0.5192; neighbours 6 O at 1.89–2.05 Å
Si ×3 at 0.2862 1.0000 0.2531; neighbours 4 O at 1.62 Å
Si ×3 at 0.2970 0.2923 0.7450; neighbours 4 O at 1.62–1.63 Å
Si ×3 at 0.9596 0.3339 0.5820; neighbours 4 O at 1.62 Å
Si ×3 at 0.9638 0.6345 0.0865; neighbours 4 O at 1.61 Å
Si ×3 at 0.6295 0.6659 0.9148; neighbours 4 O at 1.61 Å
Si ×3 at 0.6298 0.9641 0.4185; neighbours 4 O at 1.62–1.64 Å
O ×3 at 0.1853 0.0085 0.3143; neighbours 1 Si at 1.63 Å, 1 Ti at 1.88 Å, 1 Na at 2.60 Å
O ×3 at 0.2073 0.1857 0.8073; neighbours 1 Si at 1.62 Å, 1 Hf at 2.02 Å, 2 Na at 2.58–3.03 Å
O ×3 at 0.8136 0.9898 0.6864; neighbours 1 Si at 1.63 Å, 1 Ti at 1.88 Å, 1 Na at 2.58 Å
O ×3 at 0.8151 0.8224 0.1922; neighbours 1 Si at 1.62 Å, 1 Ti at 1.89 Å, 1 Na at 2.59 Å
O ×3 at 0.8603 0.3526 0.6419; neighbours 1 Si at 1.63 Å, 1 Ti at 1.89 Å, 1 Na at 2.49 Å
O ×3 at 0.8695 0.5189 0.1469; neighbours 1 Si at 1.62 Å, 1 Hf at 2.01 Å, 2 Na at 2.54–3.04 Å
O ×3 at 0.4590 0.3080 0.0258; neighbours 1 Si at 1.62 Å, 1 Hf at 2.02 Å, 2 Na at 2.63–2.96 Å
O ×3 at 0.4731 0.1602 0.5225; neighbours 1 Si at 1.63 Å, 1 Ti at 1.89 Å, 2 Na at 2.51–3.02 Å
O ×3 at 0.5340 0.6807 0.9757; neighbours 1 Si at 1.62 Å, 1 Hf at 2.01 Å, 1 Na at 2.66 Å
O ×3 at 0.5252 0.8389 0.4768; neighbours 1 Si at 1.64 Å, 1 Ti at 1.89 Å, 2 Na at 2.56–3.00 Å
O ×3 at 0.1255 0.6441 0.3569; neighbours 1 Si at 1.62 Å, 1 Hf at 2.01 Å, 2 Na at 2.50–3.05 Å
O ×3 at 0.1314 0.4808 0.8536; neighbours 1 Si at 1.62 Å, 1 Hf at 2.01 Å, 2 Na at 2.64–3.05 Å
O ×3 at 0.0185 0.8362 0.4180; neighbours 1 Si at 1.62 Å, 1 Ti at 2.04 Å, 3 Na at 2.38–2.49 Å
O ×3 at 0.0192 0.1837 0.9150; neighbours 1 Si at 1.61 Å, 1 Hf at 2.10 Å, 3 Na at 2.46–2.49 Å
O ×3 at 0.9796 0.1646 0.5837; neighbours 1 Si at 1.63 Å, 1 Ti at 2.05 Å, 3 Na at 2.39–2.47 Å
O ×3 at 0.9836 0.8226 0.0887; neighbours 1 Si at 1.61 Å, 1 Ti at 2.01 Å, 3 Na at 2.42–2.46 Å
O ×3 at 0.6880 0.1733 0.7431; neighbours 1 Si at 1.62 Å, 1 Ti at 2.02 Å, 3 Na at 2.43–2.47 Å
O ×3 at 0.6944 0.5252 0.2550; neighbours 1 Si at 1.62 Å, 1 Hf at 2.12 Å, 3 Na at 2.42–2.53 Å
O ×3 at 0.6457 0.4958 0.9160; neighbours 1 Si at 1.61 Å, 1 Hf at 2.10 Å, 3 Na at 2.44–2.51 Å
O ×3 at 0.6459 0.1509 0.4217; neighbours 1 Si at 1.62 Å, 1 Ti at 2.02 Å, 3 Na at 2.38–2.48 Å
O ×3 at 0.3495 0.4995 0.0847; neighbours 1 Si at 1.61 Å, 1 Hf at 2.10 Å, 3 Na at 2.39–2.54 Å
O ×3 at 0.3583 0.8529 0.5795; neighbours 1 Si at 1.62 Å, 1 Ti at 2.05 Å, 3 Na at 2.37–2.50 Å
O ×3 at 0.3042 0.8301 0.2507; neighbours 1 Si at 1.62 Å, 1 Hf at 2.12 Å, 3 Na at 2.42–2.54 Å
O ×3 at 0.3115 0.4786 0.7440; neighbours 1 Si at 1.62 Å, 1 Hf at 2.12 Å, 3 Na at 2.40–2.51 Å
Volume 254.1 Å³ per formula unit, formation energy -63.55 eV per formula unit